Relaxed crystal structures (calculated, machine-learned potential, ±0.03 eV per atom)

AgClO2
Space group P-1 (No. 2), 8 atoms in the conventional cell
Cell: a = 3.445 Å, b = 5.705 Å, c = 6.476 Å, α = 87.44 °, β = 84.29 °, γ = 72.47 °
Ag ×2 at 0.0184 0.7527 0.4180; neighbours 4 O at 2.26–2.66 Å
Cl ×2 at 0.4089 0.7639 0.8688; neighbours 2 O at 1.57 Å
O ×2 at 0.4936 0.9934 0.7514; neighbours 1 Cl at 1.57 Å, 2 Ag at 2.26–2.66 Å
O ×2 at 0.6134 0.4232 0.2986; neighbours 1 Cl at 1.58 Å, 2 Ag at 2.35–2.41 Å
Volume 60.4 Å³ per formula unit, formation energy 0.24 eV per formula unit

---

AgClO3
Space group R3m (No. 160), 15 atoms in the conventional cell
Cell: a = 5.320 Å, c = 8.590 Å
Ag ×3 at 0.3333 0.6667 0.6823; neighbours 3 O at 2.56 Å
Cl ×3 at 0.3333 0.6667 0.1729; neighbours 3 O at 1.49 Å
O ×9 at 0.6326 0.8163 0.2394; neighbours 1 Cl at 1.49 Å, 1 Ag at 2.56 Å
Volume 70.2 Å³ per formula unit, formation energy -0.15 eV per formula unit

---

AgClO2
Space group P1 (No. 1), 8 atoms in the conventional cell
Cell: a = 4.422 Å, b = 5.868 Å, c = 5.878 Å, α = 95.36 °, β = 108.20 °, γ = 108.17 °
Ag ×1 at 0.4412 0.5445 0.0453; neighbours 4 O at 2.36–2.41 Å, 1 Cl at 3.08 Å
Ag ×1 at 0.4409 0.0472 0.5469; neighbours 4 O at 2.36–2.40 Å, 1 Cl at 3.08 Å
Cl ×1 at 0.0633 0.9350 0.9391; neighbours 2 O at 1.58 Å
Cl ×1 at 0.0986 0.4260 0.4250; neighbours 2 O at 1.57 Å, 2 Ag at 3.08 Å
O ×1 at 0.3031 0.6492 0.6485; neighbours 1 Cl at 1.57 Å, 2 Ag at 2.40 Å
O ×1 at 0.9694 0.8729 0.1696; neighbours 1 Cl at 1.58 Å, 2 Ag at 2.36–2.38 Å
O ×1 at 0.9777 0.1658 0.8661; neighbours 1 Cl at 1.58 Å, 2 Ag at 2.36 Å
O ×1 at 0.7057 0.3593 0.3595; neighbours 1 Cl at 1.57 Å, 2 Ag at 2.40 Å
Volume 67.3 Å³ per formula unit, formation energy 0.47 eV per formula unit

---

AgClO2
Space group P-1 (No. 2), 8 atoms in the conventional cell
Cell: a = 3.449 Å, b = 5.764 Å, c = 6.252 Å, α = 89.88 °, β = 88.77 °, γ = 75.51 °
Ag ×2 at 0.7562 0.2492 0.9163; neighbours 4 O at 2.29–2.57 Å
Cl ×2 at 0.7650 0.7542 0.6242; neighbours 2 O at 1.58 Å
O ×2 at 0.0110 0.5578 0.7789; neighbours 1 Cl at 1.58 Å, 2 Ag at 2.33–2.46 Å
O ×2 at 0.5037 0.0398 0.2331; neighbours 1 Cl at 1.58 Å, 2 Ag at 2.29–2.57 Å
Volume 60.2 Å³ per formula unit, formation energy 0.25 eV per formula unit